# Crystal structures (calculated, ±0.05 eV per atom)

### SrH2O2
Space group Pnma (No. 62), 20 atoms in the conventional cell
Cell: a = 9.800 Å, b = 3.902 Å, c = 6.018 Å
Sr ×4 at 0.3400 0.2500 0.6019
H ×4 at 0.0291 0.2500 0.3718
H ×4 at 0.4091 0.7500 0.1889
O ×4 at 0.6273 0.2500 0.1299
O ×4 at 0.3939 0.7500 0.3479
Volume 57.5 Å³ per formula unit, formation energy -10.28 eV per formula unit

### SrH16O10
Space group C2/c (No. 15), 108 atoms in the conventional cell
Cell: a = 8.889 Å, b = 8.900 Å, c = 11.034 Å, β = 90.27 °
Sr ×4 at 0.5000 0.4944 0.7500
H ×8 at 0.7748 0.0826 0.5334
H ×8 at 0.6712 0.0483 0.6452
H ×8 at 0.2408 0.7896 0.6332
H ×8 at 0.3339 0.9370 0.6498
H ×8 at 0.5599 0.8233 0.6496
H ×8 at 0.7096 0.7344 0.6323
H ×8 at 0.4487 0.1599 0.6459
H ×8 at 0.4174 0.2698 0.5365
O ×8 at 0.5011 0.9916 0.6824
O ×8 at 0.7716 0.0887 0.6220
O ×8 at 0.2311 0.8989 0.6282
O ×8 at 0.6003 0.7225 0.6264
O ×8 at 0.4102 0.2622 0.6247
Volume 218.2 Å³ per formula unit, formation energy -33.76 eV per formula unit

### SrH16O10
Space group Cc (No. 9), 108 atoms in the conventional cell
Cell: a = 10.313 Å, b = 8.637 Å, c = 11.229 Å, β = 102.47 °
Sr ×4 at 0.9551 0.9791 0.2682
H ×4 at 0.6933 0.0451 0.3462
H ×4 at 0.7862 0.0854 0.4688
H ×4 at 0.2253 0.8004 0.3556
H ×4 at 0.2208 0.9012 0.4664
H ×4 at 0.6793 0.6978 0.4011
H ×4 at 0.5628 0.8190 0.3613
H ×4 at 0.3168 0.1887 0.2912
H ×4 at 0.4504 0.1316 0.3602
H ×4 at 0.3947 0.9834 0.6731
H ×4 at 0.1542 0.8928 0.6265
H ×4 at 0.2514 0.7521 0.6179
H ×4 at 0.6766 0.0490 0.6091
H ×4 at 0.4818 0.2075 0.6383
H ×4 at 0.4212 0.3034 0.5248
H ×4 at 0.5399 0.8180 0.6487
H ×4 at 0.5607 0.7061 0.5475
O ×4 at 0.5350 0.9875 0.3187
O ×4 at 0.4882 0.0151 0.6849
O ×4 at 0.7852 0.0816 0.3797
O ×4 at 0.1898 0.8977 0.3781
O ×4 at 0.5844 0.7084 0.3903
O ×4 at 0.3866 0.2190 0.3605
O ×4 at 0.2474 0.8751 0.6305
O ×4 at 0.7626 0.0924 0.6097
O ×4 at 0.4697 0.3145 0.6085
O ×4 at 0.5541 0.7094 0.6327
Volume 244.1 Å³ per formula unit, formation energy -32.45 eV per formula unit

### SrH4O6
Space group C2/c (No. 15), 44 atoms in the conventional cell
Cell: a = 7.644 Å, b = 8.692 Å, c = 5.968 Å, β = 90.21 °
Sr ×4 at 0.5000 0.3097 0.7500
H ×8 at 0.3459 0.3379 0.2503
H ×8 at 0.6582 0.0438 0.4295
O ×8 at 0.8549 0.9173 0.3808
O ×8 at 0.6700 0.9282 0.4381
O ×8 at 0.6835 0.7781 0.9177
Volume 99.1 Å³ per formula unit, formation energy -11.87 eV per formula unit

### SrH16O10
Space group C2 (No. 5), 54 atoms in the conventional cell
Cell: a = 8.832 Å, b = 8.830 Å, c = 6.652 Å, β = 90.03 °
Sr ×2 at 0.0000 0.9979 0.0000
H ×4 at 0.8245 0.5039 0.6881
H ×4 at 0.6717 0.5966 0.6765
H ×4 at 0.1730 0.4925 0.6916
H ×4 at 0.3256 0.3999 0.6790
H ×4 at 0.0971 0.8251 0.6769
H ×4 at 0.0047 0.6723 0.6899
H ×4 at 0.9931 0.3237 0.6901
H ×4 at 0.8996 0.1713 0.6796
O ×4 at 0.9991 0.4979 0.6121
O ×4 at 0.7168 0.5067 0.7338
O ×4 at 0.2806 0.4893 0.7378
O ×4 at 0.0077 0.7800 0.7356
O ×4 at 0.9899 0.2161 0.7364
Volume 259.4 Å³ per formula unit, formation energy -31.99 eV per formula unit

### SrH16O10
Space group P1 (No. 1), 27 atoms in the conventional cell
Cell: a = 5.538 Å, b = 6.170 Å, c = 6.450 Å, α = 90.08 °, β = 90.22 °, γ = 91.53 °
Sr ×1 at 0.0193 0.9769 0.0029
H ×1 at 0.2935 0.5885 0.2865
H ×1 at 0.0587 0.5224 0.1746
H ×1 at 0.3101 0.3700 0.7157
H ×1 at 0.2675 0.4279 0.9503
H ×1 at 0.3361 0.2462 0.3732
H ×1 at 0.4711 0.1876 0.1805
H ×1 at 0.3281 0.7061 0.6338
H ×1 at 0.4371 0.9361 0.6808
H ×1 at 0.7244 0.2411 0.6290
H ×1 at 0.5787 0.1935 0.8200
H ×1 at 0.5853 0.9293 0.3169
H ×1 at 0.7168 0.7152 0.3694
H ×1 at 0.5919 0.7039 0.8832
H ×1 at 0.7396 0.5861 0.7191
H ×1 at 0.7418 0.3792 0.2850
H ×1 at 0.7587 0.4323 0.0423
O ×1 at 0.3996 0.4797 0.5016
O ×1 at 0.6704 0.4785 0.4970
O ×1 at 0.1977 0.6200 0.1591
O ×1 at 0.2750 0.3053 0.8555
O ×1 at 0.3423 0.1289 0.2672
O ×1 at 0.3106 0.8346 0.7251
O ×1 at 0.7035 0.1278 0.7367
O ×1 at 0.7276 0.8482 0.2840
O ×1 at 0.7509 0.6454 0.8642
O ×1 at 0.7902 0.3192 0.1449
Volume 220.3 Å³ per formula unit, formation energy -32.76 eV per formula unit

### SrH16O10
Space group P2/c (No. 13), 54 atoms in the conventional cell
Cell: a = 6.297 Å, b = 6.280 Å, c = 11.036 Å, β = 90.43 °
Sr ×2 at 0.5000 0.9938 0.2500
H ×4 at 0.4701 0.4430 0.3681
H ×4 at 0.2315 0.3824 0.3507
H ×4 at 0.7837 0.6074 0.3535
H ×4 at 0.6449 0.6872 0.4627
H ×4 at 0.8919 0.2700 0.3505
H ×4 at 0.9484 0.0300 0.3674
H ×4 at 0.1180 0.7187 0.3541
H ×4 at 0.1910 0.8573 0.4654
O ×4 at 0.0046 0.4934 0.3174
O ×4 at 0.3726 0.3222 0.3746
O ×4 at 0.6431 0.6712 0.3745
O ×4 at 0.8289 0.1291 0.3726
O ×4 at 0.1798 0.8596 0.3769
Volume 218.2 Å³ per formula unit, formation energy -33.75 eV per formula unit

### SrH4O3
Space group P1 (No. 1), 16 atoms in the conventional cell
Cell: a = 3.867 Å, b = 5.861 Å, c = 7.371 Å, α = 89.84 °, β = 88.12 °, γ = 87.48 °
Sr ×1 at 0.9817 0.6373 0.7031
Sr ×1 at 0.9863 0.3688 0.2422
H ×1 at 0.3585 0.0205 0.8411
H ×1 at 0.8047 0.1643 0.8684
H ×1 at 0.7854 0.8950 0.3328
H ×1 at 0.1913 0.8914 0.3323
H ×1 at 0.4825 0.6168 0.4367
H ×1 at 0.4820 0.1522 0.4259
H ×1 at 0.4565 0.7158 1.0000
H ×1 at 0.5867 0.4575 0.9907
O ×1 at 0.9051 0.3031 0.9067
O ×1 at 0.9924 0.7936 0.3622
O ×1 at 0.4647 0.8726 0.8123
O ×1 at 0.4846 0.0860 0.3055
O ×1 at 0.5038 0.4809 0.5098
O ×1 at 0.4643 0.5727 0.0743
Volume 83.4 Å³ per formula unit, formation energy -13.18 eV per formula unit